HoErO3 polymorphs (computed, ±0.8 kcal/mol)

A) P6_3cm, 72.8 Å³ per formula unit, relative energy 0.0 kcal/mol; a = 6.342 Å, c = 12.540 Å
   Ho (0.667, 0.333, 0.731): 7 O at 2.33–2.57 Å
   Ho (0.000, 0.000, 0.765): 7 O at 2.27–2.45 Å
   Er (0.667, 0.667, 0.996): 5 O at 2.15–2.19 Å
   O (0.696, 0.696, 0.170): 1 Er at 2.19 Å, 3 Ho at 2.27–2.34 Å
   O (0.634, 0.634, 0.824): 1 Er at 2.17 Å, 3 Ho at 2.33–2.43 Å
   O (0.667, 0.333, 0.526): 3 Er at 2.15 Å, 1 Ho at 2.57 Å
   O (0.000, 0.000, 0.960): 3 Er at 2.16 Å, 1 Ho at 2.45 Å
B) Imm2, 77.4 Å³ per formula unit, relative energy 1.9 kcal/mol; a = 3.372 Å, b = 4.241 Å, c = 10.827 Å
   Ho (0.000, 0.000, 0.950): 6 O at 2.23–2.35 Å
   Er (0.500, 0.500, 0.149): 6 O at 2.22–2.34 Å
   O (0.000, 0.500, 0.013): 2 Ho at 2.23 Å, 2 Er at 2.24 Å
   O (0.500, 0.000, 0.087): 2 Er at 2.22 Å, 2 Ho at 2.25 Å
   O (0.000, 0.500, 0.299): 2 Er at 2.34 Å, 2 Ho at 2.35 Å

---

HoErR2 (Fm-3m), R = Zn, Cd and Hg (±5 kJ/mol per atom)

| compound | a (Å) | formation energy (kJ/mol) |
| --- | --- | --- |
| HoErZn2 | 7.025 | −146 |
| HoErCd2 | 7.345 | −141 |
| HoErHg2 | 7.269 | −252 |

---

Ho3Er polymorphs (±0.6 kcal/mol)

a) Pm-3m, 119.8 Å³ per formula unit, relative energy 2.7 kcal/mol
   Ho: 4 Er at 3.49 Å, 8 Ho at 3.49 Å
   Er: 12 Ho at 3.49 Å
b) P6_3/mmc, 120.8 Å³ per formula unit, relative energy 0.0 kcal/mol
   Ho: 4 Er at 3.46–3.53 Å, 8 Ho at 3.46–3.53 Å
   Er: 12 Ho at 3.46–3.53 Å
c) I4/mmm, 119.8 Å³ per formula unit, relative energy 2.7 kcal/mol
   Ho: 8 Ho at 3.49 Å, 4 Er at 3.49 Å
   Ho: 8 Ho at 3.49 Å, 4 Er at 3.49 Å
   Er: 12 Ho at 3.49 Å

---

Crystal structure (±0.05 eV per atom)

HoErAg2
Space group Fm-3m (No. 225), 16 atoms in the conventional cell
Cell: a = 7.139 Å
Ho ×4 at 0.5000 0.0000 0.0000
Er ×4 at 0.0000 0.0000 0.0000
Ag ×8 at 0.7500 0.7500 0.7500
Volume 91.0 Å³ per formula unit, formation energy -1.19 eV per formula unit

---

Lowest-energy products of mixtures of solids, 0 K

HoF3 + RuF4: no products of lower energy found
Sc2O3 + K2O → 2 KScO2   -34 ± 3 kcal/mol

---

HoF3 + Sn: no products of lower energy found

PrI3 + TmI3: no products of lower energy found